Relaxed crystal structure (computed, ±1.2 kcal/mol per atom)

### DyRu2SiC
Space group Cmcm (No. 63), 20 atoms in the conventional cell
Cell: a = 3.765 Å, b = 11.063 Å, c = 7.092 Å
Dy ×4; neighbours 4 C at 2.64 Å, 3 Si at 3.08 Å, 10 Ru at 3.15–3.48 Å, 4 Dy at 3.70–3.76 Å
Si ×4; neighbours 6 Ru at 2.44–2.46 Å, 3 Dy at 3.08 Å
Ru ×8; neighbours 1 C at 1.86 Å, 3 Si at 2.44–2.46 Å, 3 Ru at 2.75–2.79 Å, 5 Dy at 3.15–3.48 Å
C ×4; neighbours 2 Ru at 1.86 Å, 4 Dy at 2.64 Å
Volume 73.8 Å³ per formula unit, formation energy -70 kcal/mol